## Crystal structures (calculated, machine-learned potential, ±0.7 kcal/mol per atom)

### LiCu3F10
Space group Cc (No. 9), 112 atoms in the conventional cell
Cell: a = 8.283 Å, b = 13.550 Å, c = 13.361 Å, β = 107.06 °
Li ×4 at 0.9934 0.7535 0.8664; neighbours 6 F at 1.91–2.37 Å
Li ×4 at 0.6241 0.6341 0.7462; neighbours 5 F at 1.88–2.22 Å
Cu ×4 at 0.6651 0.7677 0.9713; neighbours 4 F at 1.71–1.82 Å
Cu ×4 at 0.6942 0.1213 0.2125; neighbours 4 F at 1.71–1.78 Å
Cu ×4 at 0.6508 0.5434 0.5128; neighbours 4 F at 1.71–1.81 Å
Cu ×4 at 0.6895 0.6117 0.2313; neighbours 5 F at 1.72–2.23 Å
Cu ×4 at 0.0321 0.5515 0.5230; neighbours 6 F at 1.85–1.91 Å
Cu ×4 at 0.0321 0.5628 0.7839; neighbours 6 F at 1.80–1.97 Å
F ×4 at 0.6492 0.7603 0.6677; neighbours 1 Cu at 1.71 Å, 1 Li at 2.05 Å
F ×4 at 0.8606 0.6350 0.8039; neighbours 1 Cu at 1.81 Å, 2 Li at 1.88–1.99 Å
F ×4 at 0.7751 0.1642 0.3392; neighbours 1 Cu at 1.73 Å, 1 Li at 2.06 Å
F ×4 at 0.6527 0.6553 0.4499; neighbours 1 Cu at 1.74 Å, 1 Li at 1.91 Å
F ×4 at 0.8631 0.7182 0.9986; neighbours 1 Cu at 1.71 Å, 1 Li at 2.37 Å
F ×4 at 0.5215 0.5914 0.5793; neighbours 1 Cu at 1.71 Å, 1 Li at 2.22 Å
F ×4 at 0.7622 0.2800 0.6937; neighbours 1 Cu at 1.72 Å
F ×4 at 0.1639 0.6667 0.8386; neighbours 1 Cu at 1.80 Å, 1 Li at 1.95 Å
F ×4 at 0.8961 0.5571 0.2387; neighbours 2 Cu at 1.84–1.97 Å
F ×4 at 0.5817 0.6796 0.8770; neighbours 1 Cu at 1.73 Å, 1 Li at 1.98 Å
F ×4 at 0.9639 0.6706 0.4465; neighbours 2 Cu at 1.81–1.90 Å
F ×4 at 0.7272 0.9983 0.2579; neighbours 2 Cu at 1.77–1.94 Å
F ×4 at 0.7287 0.1305 0.5634; neighbours 2 Cu at 1.82–1.89 Å
F ×4 at 0.9641 0.5968 0.6376; neighbours 2 Cu at 1.88–1.92 Å
F ×4 at 0.8182 0.5035 0.9648; neighbours 2 Cu at 1.81–1.87 Å
F ×4 at 0.4984 0.6691 0.2280; neighbours 1 Cu at 1.75 Å, 1 Li at 2.14 Å
F ×4 at 0.6281 0.4280 0.5622; neighbours 2 Cu at 1.73–2.23 Å
F ×4 at 0.6123 0.5030 0.2717; neighbours 1 Cu at 1.75 Å, 1 Li at 1.90 Å
F ×4 at 0.6027 0.9980 0.9135; neighbours 2 Cu at 1.85–1.87 Å
F ×4 at 0.6122 0.9266 0.5835; neighbours 2 Cu at 1.78–1.91 Å
Volume 179.2 Å³ per formula unit, formation energy -506 kcal/mol

---

### Li2CuF4
Space group P2_1/c (No. 14), 14 atoms in the conventional cell
Cell: a = 2.944 Å, b = 9.318 Å, c = 5.291 Å, β = 113.45 °
Li ×4 at 0.7524 0.6523 0.4638; neighbours 6 F at 1.95–2.13 Å
Cu ×2 at 0.0000 0.5000 0.0000; neighbours 4 F at 1.88–1.91 Å
F ×4 at 0.0344 0.6775 0.1863; neighbours 1 Cu at 1.91 Å, 3 Li at 1.95–2.05 Å
F ×4 at 0.5888 0.4421 0.2920; neighbours 1 Cu at 1.88 Å, 3 Li at 2.05–2.13 Å
Volume 66.6 Å³ per formula unit, formation energy -420 kcal/mol